Relaxed crystal structures (calculated, machine-learned potential, ±1.2 kcal/mol per atom)

MgMo2WSe4S2
Space group Amm2 (No. 38), 20 atoms in the conventional cell
Cell: a = 21.665 Å, b = 3.231 Å, c = 5.595 Å
Mg ×2; neighbours 2 Se at 2.84 Å
Mo ×4; neighbours 6 Se at 2.51 Å
W ×2; neighbours 6 S at 2.42 Å
Se ×4; neighbours 3 Mo at 2.51 Å, 1 Mg at 2.84 Å
Se ×4; neighbours 3 Mo at 2.51 Å
S ×4; neighbours 3 W at 2.42 Å
Volume 195.8 Å³ per formula unit, formation energy -162 kcal/mol

NaHO
Space group Cmcm (No. 63), 12 atoms in the conventional cell
Cell: a = 3.376 Å, b = 11.140 Å, c = 3.362 Å
Na ×4; neighbours 5 O at 2.28–2.40 Å
H ×4; neighbours 1 O at 0.96 Å
O ×4; neighbours 1 H at 0.96 Å, 5 Na at 2.28–2.40 Å
Volume 31.6 Å³ per formula unit, formation energy -105 kcal/mol

BaZrSe3
Space group P1 (No. 1), 5 atoms in the conventional cell
Cell: a = 5.193 Å, b = 5.216 Å, c = 5.223 Å, α = 89.76 °, β = 89.96 °, γ = 89.98 °
Ba ×1; neighbours 12 Se at 3.52–3.88 Å
Zr ×1; neighbours 6 Se at 2.52–2.71 Å
Se ×1; neighbours 2 Zr at 2.53–2.69 Å, 4 Ba at 3.60–3.77 Å
Se ×1; neighbours 2 Zr at 2.59–2.63 Å, 4 Ba at 3.52–3.88 Å
Se ×1; neighbours 2 Zr at 2.52–2.71 Å, 4 Ba at 3.62–3.74 Å
Volume 141.5 Å³ per formula unit, formation energy -210 kcal/mol

SiO2
Space group P1 (No. 1), 12 atoms in the conventional cell
Cell: a = 4.951 Å, b = 5.401 Å, c = 6.154 Å, α = 90.80 °, β = 90.25 °, γ = 90.55 °
Si ×1; neighbours 4 O at 1.60–1.62 Å
Si ×1; neighbours 4 O at 1.60–1.62 Å
Si ×1; neighbours 4 O at 1.62–1.64 Å
Si ×1; neighbours 4 O at 1.61–1.63 Å
O ×1; neighbours 2 Si at 1.62–1.64 Å
O ×1; neighbours 2 Si at 1.61 Å
O ×1; neighbours 2 Si at 1.62–1.64 Å
O ×1; neighbours 2 Si at 1.60 Å
O ×1; neighbours 2 Si at 1.62 Å
O ×1; neighbours 2 Si at 1.62 Å
O ×1; neighbours 2 Si at 1.60 Å
O ×1; neighbours 2 Si at 1.61 Å
Volume 41.1 Å³ per formula unit, formation energy -212 kcal/mol


### BaCu3GaSe4
Space group P-43m (No. 215), 9 atoms in the conventional cell
Cell: a = 6.165 Å
Ba ×1 at 0.5000 0.5000 0.5000
Ga ×1 at 0.0000 0.0000 0.0000
Cu ×3 at 0.0000 0.5000 0.0000
Se ×4 at 0.2198 0.2198 0.2198
Volume 234.3 Å³ per formula unit, formation energy -143 kcal/mol

---

### LiFeP2O7
Space group P2_1/c (No. 14), 44 atoms in the conventional cell
Cell: a = 6.904 Å, b = 8.132 Å, c = 9.668 Å, β = 111.26 °
Li ×4 at 0.6703 0.6372 0.2496
Fe ×4 at 0.7281 0.0002 0.2488
P ×4 at 0.8869 0.7833 0.5569
P ×4 at 0.2960 0.8193 0.0592
O ×4 at 0.2837 0.6669 0.4013
O ×4 at 0.7584 0.6848 0.8956
O ×4 at 0.5837 0.4585 0.3421
O ×4 at 0.7610 0.8089 0.1311
O ×4 at 0.9328 0.3413 0.4383
O ×4 at 0.9805 0.5624 0.1426
O ×4 at 0.6283 0.1519 0.3728
Volume 126.5 Å³ per formula unit, formation energy -610 kcal/mol

---

### Ta2O5
Space group Pbam (No. 55), 14 atoms in the conventional cell
Cell: a = 6.199 Å, b = 7.301 Å, c = 3.772 Å
Ta ×4 at 0.7239 0.6187 0.5000
O ×4 at 0.6976 0.6583 0.0000
O ×2 at 0.0000 0.5000 0.5000
O ×4 at 0.6105 0.3601 0.5000
Volume 85.4 Å³ per formula unit, formation energy -491 kcal/mol

---

### Li5Fe8B8O24
Space group P1 (No. 1), 45 atoms in the conventional cell
Cell: a = 5.161 Å, b = 8.931 Å, c = 11.108 Å, α = 66.56 °, β = 77.01 °, γ = 89.67 °
Li ×1 at 0.9672 0.9588 0.4168
Li ×1 at 0.7131 0.7296 0.8933
Li ×1 at 0.5145 0.4930 0.6619
Li ×1 at 0.7430 0.7646 0.1514
Li ×1 at 0.2302 0.2562 0.1583
Fe ×1 at 0.9824 0.6368 0.3808
Fe ×1 at 0.7371 0.0723 0.8791
Fe ×1 at 0.5026 0.8442 0.6362
Fe ×1 at 0.7494 0.4417 0.1292
Fe ×1 at 0.2277 0.5470 0.8824
Fe ×1 at 0.4773 0.1526 0.3858
Fe ×1 at 0.0436 0.3379 0.6326
Fe ×1 at 0.2469 0.9432 0.1260
B ×1 at 0.9771 0.3093 0.3752
B ×1 at 0.7355 0.3987 0.8754
B ×1 at 0.5389 0.1910 0.6285
B ×1 at 0.7526 0.1047 0.1349
B ×1 at 0.4832 0.8184 0.3739
B ×1 at 0.2285 0.8912 0.8834
B ×1 at 0.0162 0.6828 0.6217
B ×1 at 0.2686 0.6039 0.1275
O ×1 at 0.9594 0.8955 0.8920
O ×1 at 0.8940 0.2831 0.8507
O ×1 at 0.8342 0.5093 0.9174
O ×1 at 0.8872 0.8166 0.6169
O ×1 at 0.9078 0.5683 0.5836
O ×1 at 0.7596 0.1565 0.6832
O ×1 at 0.7400 0.3287 0.3359
O ×1 at 0.4868 0.4049 0.8554
O ×1 at 0.3698 0.7800 0.8439
O ×1 at 0.5744 0.9328 0.4138
O ×1 at 0.6465 0.7079 0.3512
O ×1 at 0.3621 0.9917 0.9219
O ×1 at 0.6505 0.9984 0.0896
O ×1 at 0.4156 0.3265 0.6202
O ×1 at 0.4542 0.0854 0.5783
O ×1 at 0.5851 0.2100 0.1716
O ×1 at 0.5386 0.6289 0.1075
O ×1 at 0.2564 0.6554 0.6583
O ×1 at 0.2278 0.8243 0.3511
O ×1 at 0.0688 0.4167 0.4191
O ×1 at 0.1204 0.1815 0.3678
O ×1 at 0.1585 0.4842 0.1000
O ×1 at 0.1026 0.7033 0.1744
O ×1 at 0.0076 0.1020 0.1478
Volume 455.7 Å³ per formula unit, formation energy -2283 kcal/mol

---

### K2H6TeSeO10
Space group C2/c (No. 15), 80 atoms in the conventional cell
Cell: a = 11.452 Å, b = 6.352 Å, c = 13.722 Å, β = 105.71 °
K ×8 at 0.6505 0.8041 0.6413
Te ×4 at 0.7500 0.7500 0.0000
H ×8 at 0.5947 0.4813 0.9342
H ×8 at 0.8363 0.8004 0.8592
H ×8 at 0.6056 0.9861 0.8944
Se ×4 at 0.5000 0.2886 0.7500
O ×8 at 0.9019 0.6103 0.0508
O ×8 at 0.7344 0.7811 0.1350
O ×8 at 0.6707 0.4833 0.9892
O ×8 at 0.6178 0.1405 0.7996
O ×8 at 0.5343 0.4355 0.6631
Volume 240.2 Å³ per formula unit, formation energy -601 kcal/mol

---

### MgY2Cr2O8
Space group C2 (No. 5), 26 atoms in the conventional cell
Cell: a = 9.456 Å, b = 7.130 Å, c = 6.311 Å, β = 129.25 °
Y ×4 at 0.7722 0.5169 0.4060
Mg ×2 at 0.5000 0.2306 0.0000
Cr ×4 at 0.7704 0.9871 0.1387
O ×4 at 0.4264 0.0408 0.2082
O ×4 at 0.7373 0.8218 0.3032
O ×4 at 0.7589 0.1897 0.3052
O ×4 at 0.0454 0.9639 0.8568
Volume 164.8 Å³ per formula unit, formation energy -854 kcal/mol

---

### Na3U2O10F7
Space group P1 (No. 1), 22 atoms in the conventional cell
Cell: a = 6.842 Å, b = 8.409 Å, c = 8.541 Å, α = 113.14 °, β = 101.29 °, γ = 108.25 °
Na ×1 at 0.7293 0.2089 0.0103
Na ×1 at 0.3568 0.8868 0.0304
Na ×1 at 0.4869 0.9692 0.5236
U ×1 at 0.0163 0.0080 0.7621
U ×1 at 0.9906 0.9861 0.2830
O ×1 at 0.0727 0.2519 0.9079
O ×1 at 0.8108 0.7396 0.1878
O ×1 at 0.9460 0.7619 0.6228
O ×1 at 0.1685 0.2306 0.3692
O ×1 at 0.2281 0.5728 0.7499
O ×1 at 0.0441 0.5178 0.2940
O ×1 at 0.2376 0.6018 0.3869
O ×1 at 0.0419 0.4502 0.6588
O ×1 at 0.6707 0.3613 0.7896
O ×1 at 0.6237 0.4774 0.7628
F ×1 at 0.0168 0.9342 0.9987
F ×1 at 0.6717 0.9509 0.7530
F ×1 at 0.2688 0.8977 0.2595
F ×1 at 0.3659 0.0745 0.9092
F ×1 at 0.7168 0.0432 0.1594
F ×1 at 0.2105 0.0465 0.5731
F ×1 at 0.8254 0.0289 0.5079
Volume 399.5 Å³ per formula unit, formation energy -1200 kcal/mol

---

### LiMnP2O7
Space group P1 (No. 1), 88 atoms in the conventional cell
Cell: a = 9.453 Å, b = 9.696 Å, c = 10.859 Å, α = 99.17 °, β = 90.29 °, γ = 90.39 °
Li: neighbours 4 O at 1.77–2.35 Å
Mn: neighbours 5 to 6 O at 1.86–2.69 Å
P: neighbours 4 O at 1.46–1.61 Å
O: neighbours 1 to 2 P at 1.46–1.61 Å, 0 to 2 Li at 1.77–2.35 Å, 0 to 2 Mn at 1.86–2.69 Å
Volume 122.8 Å³ per formula unit, formation energy -610 kcal/mol